Relaxed crystal structures (computed, machine-learned potential, ±1.2 kcal/mol per atom)

### HoAl3
Space group P6_3/mmc (No. 194), 8 atoms in the conventional cell
Cell: a = 6.154 Å, c = 4.624 Å
Ho ×2 at 0.3333 0.6667 0.7500; neighbours 12 Al at 3.03–3.08 Å, 8 Ho at 4.24–4.62 Å
Al ×6 at 0.1497 0.2994 0.2500; neighbours 6 Al at 2.76–2.81 Å, 4 Ho at 3.03–3.08 Å
Volume 75.8 Å³ per formula unit, formation energy -44 kcal/mol

### HoAl3
Space group R-3m (No. 166), 36 atoms in the conventional cell
Cell: a = 6.099 Å, c = 21.049 Å
Ho ×3 at 0.6667 0.3333 0.3333; neighbours 12 Al at 3.03–3.05 Å, 8 Ho at 4.27–4.60 Å
Ho ×6 at 0.6667 0.3333 0.1147; neighbours 12 Al at 2.99–3.06 Å, 7 Ho at 4.14–4.60 Å
Al ×9 at 0.1667 0.3333 0.3333; neighbours 4 Al at 2.87 Å, 4 Ho at 2.99–3.05 Å
Al ×18 at 0.4830 0.9661 0.2229; neighbours 6 Al at 2.74–2.87 Å, 4 Ho at 2.99–3.06 Å
Volume 75.3 Å³ per formula unit, formation energy -44 kcal/mol

### HoAl3
Space group R-3m (No. 166), 60 atoms in the conventional cell
Cell: a = 6.023 Å, c = 35.785 Å
Ho ×6 at 0.3333 0.6667 0.0667; neighbours 12 Al at 2.95–3.02 Å, 6 Ho at 4.18–4.22 Å
Ho ×6 at 0.0000 0.0000 0.1315; neighbours 12 Al at 2.99–3.01 Å, 7 Ho at 4.18–4.71 Å
Ho ×3 at 0.6667 0.3333 0.3333; neighbours 12 Al at 3.01–3.03 Å, 8 Ho at 4.22–4.71 Å
Al ×18 at 0.8187 0.1813 0.0663; neighbours 6 Al at 2.75–2.92 Å, 4 Ho at 3.00–3.03 Å
Al ×9 at 0.5000 0.0000 0.0000; neighbours 8 Al at 2.90–3.01 Å, 4 Ho at 2.95–3.01 Å
Al ×18 at 0.1652 0.3303 0.1998; neighbours 6 Al at 2.92–2.98 Å, 4 Ho at 2.97–3.01 Å
Volume 74.9 Å³ per formula unit, formation energy -45 kcal/mol